Relaxed crystal structures (computed, from a machine-learned potential, ±5 kJ/mol per atom)

### Na3Mg8Nb4P3S15O72
Space group P1 (No. 1), 105 atoms in the conventional cell
Cell: a = 8.539 Å, b = 8.541 Å, c = 22.013 Å, α = 90.13 °, β = 90.06 °, γ = 119.95 °
Na: neighbours 6 O at 2.34–2.61 Å
Mg: neighbours 6 O at 1.95–2.11 Å
Nb: neighbours 6 O at 1.87–2.04 Å
P: neighbours 4 O at 1.48–1.59 Å
S: neighbours 4 O at 1.43–1.56 Å
O: neighbours 0 to 1 S at 1.43–1.56 Å, 0 to 1 Mg at 1.95–2.11 Å, 0 to 1 Nb at 1.87–2.04 Å, 0 to 1 P at 1.48–1.59 Å, 0 to 1 Na at 2.34–2.61 Å
Volume 1390.9 Å³ per formula unit, formation energy -21969 kJ/mol

### Pr2ZrSe5
Space group Pnma (No. 62), 32 atoms in the conventional cell
Cell: a = 11.869 Å, b = 8.367 Å, c = 7.611 Å
Pr ×8 at 0.8255 0.9986 0.9524
Zr ×4 at 0.9904 0.2500 0.4232
Se ×4 at 0.8110 0.2500 0.6518
Se ×4 at 0.7105 0.2500 0.1702
Se ×4 at 0.9955 0.2500 0.0527
Se ×8 at 0.9199 0.9616 0.3255
Volume 189.0 Å³ per formula unit, formation energy -1543 kJ/mol

### LuCoSi
Space group Pnma (No. 62), 12 atoms in the conventional cell
Cell: a = 6.623 Å, b = 4.060 Å, c = 7.083 Å
Lu ×4 at 0.9952 0.2500 0.6936
Co ×4 at 0.1525 0.2500 0.0631
Si ×4 at 0.2971 0.2500 0.3954
Volume 47.6 Å³ per formula unit, formation energy -229 kJ/mol

### CoI2O6
Space group P2_1 (No. 4), 18 atoms in the conventional cell
Cell: a = 5.490 Å, b = 5.008 Å, c = 9.455 Å, β = 90.25 °
Co ×2 at 0.7345 0.5694 0.7453
I ×2 at 0.2343 0.9837 0.5987
I ×2 at 0.7603 0.9986 0.0691
O ×2 at 0.9499 0.7995 0.6041
O ×2 at 0.4092 0.7852 0.7232
O ×2 at 0.6478 0.3513 0.5659
O ×2 at 0.4835 0.8302 0.1239
O ×2 at 0.9638 0.8439 0.1971
O ×2 at 0.1601 0.2851 0.0780
Volume 130.0 Å³ per formula unit, formation energy -516 kJ/mol

### C3H6N2O2S
Space group P2_1/c (No. 14), 56 atoms in the conventional cell
Cell: a = 9.789 Å, b = 5.114 Å, c = 13.982 Å, β = 130.08 °
H ×4 at 0.1106 0.4036 0.6797
H ×4 at 0.0250 0.2371 0.5414
H ×4 at 0.2116 0.8000 0.8428
H ×4 at 0.5109 0.4758 0.1235
H ×4 at 0.4723 0.3327 0.2204
H ×4 at 0.2962 0.5035 0.0825
C ×4 at 0.4129 0.3803 0.1247
C ×4 at 0.1154 0.0008 0.6857
C ×4 at 0.2521 0.1866 0.8946
S ×4 at 0.3482 0.0718 0.0451
N ×4 at 0.0813 0.2339 0.6330
N ×4 at 0.1916 0.9865 0.8112
O ×4 at 0.0840 0.7914 0.6306
O ×4 at 0.2423 0.4179 0.8693
Volume 133.9 Å³ per formula unit, formation energy -610 kJ/mol

### PrTiTaO6
Space group Pna2_1 (No. 33), 36 atoms in the conventional cell
Cell: a = 10.941 Å, b = 5.351 Å, c = 7.471 Å
Pr ×4 at 0.9575 0.4571 0.7493
Ta ×4 at 0.6456 0.4617 0.5055
Ti ×4 at 0.1413 0.0352 0.9927
O ×4 at 0.8566 0.0467 0.7488
O ×4 at 0.1221 0.1577 0.7522
O ×4 at 0.7922 0.6293 0.5587
O ×4 at 0.2873 0.8752 0.9422
O ×4 at 0.9727 0.2333 0.0375
O ×4 at 0.4748 0.2695 0.4631
Volume 109.4 Å³ per formula unit, formation energy -3004 kJ/mol